Crystal structures (computed, ±0.05 eV/atom)

### LaNi2Ge2
Space group I4/mmm (No. 139), 10 atoms in the conventional cell
Cell: a = 4.160 Å, c = 9.926 Å
La ×2 at 0.5000 0.5000 0.5000; neighbours 10 Ge at 3.23–3.64 Å, 8 Ni at 3.24 Å, 4 La at 4.16 Å
Ni ×4 at 0.5000 0.0000 0.2500; neighbours 4 Ge at 2.38 Å, 4 Ni at 2.94 Å, 4 La at 3.24 Å
Ge ×4 at 0.5000 0.5000 0.1332; neighbours 4 Ni at 2.38 Å, 1 Ge at 2.64 Å, 5 La at 3.23–3.64 Å
Volume 85.9 Å³ per formula unit, formation energy -0.764 eV/atom

---

### La11Ni4Ge6
Space group C2/m (No. 12), 42 atoms in the conventional cell
Cell: a = 18.502 Å, b = 4.358 Å, c = 14.104 Å, β = 106.27 °
La ×4 at 0.4047 0.5000 0.2165; neighbours 1 Ni at 2.96 Å, 5 Ge at 3.14–3.36 Å, 11 La at 3.89–4.39 Å
La ×4 at 0.3578 0.5000 0.6516; neighbours 3 Ni at 2.96–3.05 Å, 4 Ge at 3.22 Å, 10 La at 3.50–4.36 Å
La ×4 at 0.2159 0.0000 0.0997; neighbours 1 Ni at 2.94 Å, 5 Ge at 3.14–3.17 Å, 11 La at 3.88–4.39 Å
La ×4 at 0.0486 0.5000 0.1253; neighbours 4 Ni at 3.02–3.08 Å, 4 Ge at 3.13–3.50 Å, 9 La at 3.49–4.36 Å
La ×4 at 0.3389 0.0000 0.4082; neighbours 3 Ni at 2.86–2.95 Å, 4 Ge at 3.20–3.73 Å, 10 La at 3.50–4.36 Å
La ×2 at 0.5000 0.5000 0.5000; neighbours 4 Ge at 3.11 Å, 10 La at 3.63–4.36 Å
Ni ×4 at 0.2523 0.5000 0.4502; neighbours 1 Ge at 2.54 Å, 2 Ni at 2.61 Å, 6 La at 2.86–3.05 Å
Ni ×4 at 0.4409 0.5000 0.0249; neighbours 1 Ni at 2.48 Å, 2 Ge at 2.59 Å, 6 La at 2.94–3.08 Å
Ge ×4 at 0.1277 0.5000 0.9506; neighbours 2 Ni at 2.59 Å, 7 La at 3.13–3.20 Å
Ge ×4 at 0.2628 0.0000 0.7346; neighbours 1 Ni at 2.54 Å, 8 La at 3.14–3.50 Å
Ge ×4 at 0.0142 0.5000 0.3493; neighbours 9 La at 3.11–3.73 Å
Volume 545.8 Å³ per formula unit, formation energy -0.713 eV/atom

---

### LaNi2GeP
Space group I4mm (No. 107), 10 atoms in the conventional cell
Cell: a = 4.068 Å, c = 9.778 Å
La ×2 at 0.0000 0.0000 0.0032; neighbours 8 Ni at 3.12–3.24 Å, 5 P at 3.15–3.61 Å, 5 Ge at 3.15–3.60 Å, 4 La at 4.07 Å
Ni ×4 at 0.0000 0.5000 0.2455; neighbours 2 P at 2.31 Å, 2 Ge at 2.38 Å, 4 Ni at 2.88 Å, 4 La at 3.12–3.24 Å
Ge ×2 at 0.0000 0.0000 0.3718; neighbours 4 Ni at 2.38 Å, 1 P at 2.56 Å, 5 La at 3.15–3.60 Å
P ×2 at 0.5000 0.5000 0.1339; neighbours 4 Ni at 2.31 Å, 1 Ge at 2.56 Å, 5 La at 3.15–3.61 Å
Volume 80.9 Å³ per formula unit, formation energy -0.927 eV/atom

---

### La2Ni4GeP3
Space group P4mm (No. 99), 10 atoms in the conventional cell
Cell: a = 4.031 Å, c = 9.676 Å
La ×1 at 0.5000 0.5000 0.9928; neighbours 6 P at 3.10–3.65 Å, 8 Ni at 3.12–3.27 Å, 4 Ge at 3.14 Å, 4 La at 4.03 Å
La ×1 at 0.0000 0.0000 0.5033; neighbours 8 Ni at 3.09 Å, 9 P at 3.10–3.52 Å, 1 Ge at 3.62 Å, 4 La at 4.03 Å
Ni ×2 at 0.5000 0.0000 0.2586; neighbours 2 P at 2.29 Å, 2 Ge at 2.37 Å, 4 Ni at 2.85 Å, 4 La at 3.11–3.27 Å
Ni ×2 at 0.0000 0.5000 0.7460; neighbours 4 P at 2.31–2.33 Å, 4 Ni at 2.85 Å, 4 La at 3.09–3.12 Å
Ge ×1 at 0.0000 0.0000 0.1289; neighbours 4 Ni at 2.37 Å, 1 P at 2.54 Å, 5 La at 3.14–3.62 Å
P ×1 at 0.5000 0.5000 0.6289; neighbours 4 Ni at 2.31 Å, 1 P at 2.50 Å, 5 La at 3.10–3.52 Å
P ×1 at 0.5000 0.5000 0.3703; neighbours 4 Ni at 2.29 Å, 1 P at 2.50 Å, 5 La at 3.13–3.65 Å
P ×1 at 0.0000 0.0000 0.8666; neighbours 4 Ni at 2.33 Å, 1 Ge at 2.54 Å, 5 La at 3.10–3.52 Å
Volume 157.2 Å³ per formula unit, formation energy -0.997 eV/atom

---

### La2Ge2O7
Space group P-1 (No. 2), 44 atoms in the conventional cell
Cell: a = 7.023 Å, b = 7.052 Å, c = 12.678 Å, α = 93.27 °, β = 90.27 °, γ = 90.97 °
La ×2 at 0.3304 0.8253 0.1091; neighbours 8 O at 2.42–2.81 Å
La ×2 at 0.6392 0.7476 0.3717; neighbours 8 O at 2.33–3.20 Å
La ×2 at 0.1219 0.0789 0.3641; neighbours 8 O at 2.37–2.81 Å
La ×2 at 0.0474 0.3276 0.1185; neighbours 8 O at 2.40–2.95 Å
Ge ×2 at 0.8502 0.3853 0.6125; neighbours 4 O at 1.72–1.80 Å
Ge ×2 at 0.6278 0.2591 0.4023; neighbours 4 O at 1.71–1.79 Å
Ge ×2 at 0.5085 0.3212 0.1711; neighbours 4 O at 1.73–1.83 Å
Ge ×2 at 0.8445 0.8493 0.1168; neighbours 4 O at 1.73–1.78 Å
O ×2 at 0.0020 0.0063 0.1864; neighbours 1 Ge at 1.75 Å, 3 La at 2.43–2.81 Å
O ×2 at 0.0047 0.6641 0.0809; neighbours 1 Ge at 1.78 Å, 3 La at 2.47–2.56 Å
O ×2 at 0.6503 0.7836 0.1901; neighbours 1 Ge at 1.73 Å, 2 La at 2.33–2.50 Å
O ×2 at 0.7617 0.9048 0.9932; neighbours 1 Ge at 1.74 Å, 2 La at 2.46–2.51 Å
O ×2 at 0.9272 0.5902 0.6816; neighbours 1 Ge at 1.72 Å, 2 La at 2.47–2.57 Å
O ×2 at 0.0307 0.2340 0.5664; neighbours 1 Ge at 1.75 Å, 3 La at 2.44–2.81 Å
O ×2 at 0.7040 0.2291 0.6814; neighbours 1 Ge at 1.76 Å, 3 La at 2.51–2.72 Å
O ×2 at 0.7035 0.4369 0.5011; neighbours 2 Ge at 1.79 Å, 2 La at 2.85–3.20 Å
O ×2 at 0.6469 0.5136 0.8741; neighbours 1 Ge at 1.73 Å, 2 La at 2.40–2.42 Å
O ×2 at 0.6310 0.8671 0.7863; neighbours 1 Ge at 1.75 Å, 3 La at 2.49–2.95 Å
O ×2 at 0.3025 0.7266 0.9122; neighbours 1 Ge at 1.73 Å, 2 La at 2.51–2.56 Å
O ×2 at 0.3892 0.5878 0.7026; neighbours 2 Ge at 1.77–1.83 Å, 1 La at 2.50 Å
O ×2 at 0.5850 0.8311 0.5532; neighbours 1 Ge at 1.72 Å, 2 La at 2.37 Å
O ×2 at 0.2217 0.9273 0.6146; neighbours 1 Ge at 1.71 Å, 2 La at 2.43–2.47 Å
Volume 156.7 Å³ per formula unit, formation energy -2.932 eV/atom

---

### La5Ge3O
Space group P6_3/mcm (No. 193), 18 atoms in the conventional cell
Cell: a = 8.944 Å, c = 6.646 Å
La ×6 at 0.0000 0.7697 0.2500; neighbours 2 O at 2.65 Å, 5 Ge at 3.11–3.65 Å, 4 La at 3.90 Å
La ×4 at 0.6667 0.3333 0.0000; neighbours 6 Ge at 3.20 Å, 11 La at 3.32–5.16 Å
Ge ×6 at 0.0000 0.3994 0.2500; neighbours 9 La at 3.11–3.65 Å
O ×2 at 0.0000 0.0000 0.0000; neighbours 6 La at 2.65 Å
Volume 230.2 Å³ per formula unit, formation energy -1.365 eV/atom

* * *

### La2GeO5
Space group P2_1/c (No. 14), 32 atoms in the conventional cell
Cell: a = 9.577 Å, b = 7.431 Å, c = 7.084 Å, β = 107.56 °
La ×4 at 0.8839 0.6452 0.0863; neighbours 9 O at 2.40–2.86 Å
La ×4 at 0.4773 0.3758 0.7645; neighbours 7 O at 2.40–2.63 Å
Ge ×4 at 0.7980 0.4112 0.5419; neighbours 4 O at 1.72–1.77 Å
O ×4 at 0.0912 0.7730 0.4427; neighbours 1 Ge at 1.72 Å, 3 La at 2.56–2.86 Å
O ×4 at 0.6103 0.1376 0.9901; neighbours 1 Ge at 1.76 Å, 3 La at 2.47–2.63 Å
O ×4 at 0.3853 0.1210 0.5493; neighbours 4 La at 2.40–2.47 Å
O ×4 at 0.1313 0.0437 0.7480; neighbours 1 Ge at 1.74 Å, 3 La at 2.45–2.69 Å
O ×4 at 0.7927 0.9245 0.8585; neighbours 1 Ge at 1.77 Å, 3 La at 2.40–2.61 Å
Volume 120.2 Å³ per formula unit, formation energy -3.225 eV/atom

### La2SiGe2S5O24
Space group P1 (No. 1), 102 atoms in the conventional cell
Cell: a = 8.558 Å, b = 8.608 Å, c = 20.290 Å, α = 84.41 °, β = 86.13 °, γ = 63.78 °
La: neighbours 8 to 9 O at 2.22–3.41 Å
Si: neighbours 4 O at 1.58–1.72 Å
Ge: neighbours 4 to 6 O at 1.69–2.05 Å
S: neighbours 4 O at 1.42–1.57 Å
O: neighbours 0 to 1 S at 1.42–1.57 Å, 0 to 2 La at 2.22–3.41 Å, 0 to 1 Ge at 1.69–2.05 Å, 0 to 1 Si at 1.58–1.72 Å
Volume 444.7 Å³ per formula unit, formation energy -2.090 eV/atom

### Zn3La3Ge2SbO14
Space group P321 (No. 150), 23 atoms in the conventional cell
Cell: a = 8.291 Å, c = 5.224 Å
La ×3 at 0.4213 0.0000 0.5000; neighbours 8 O at 2.37–2.91 Å
Zn ×3 at 0.7638 0.0000 0.0000; neighbours 4 O at 1.91–2.00 Å
Ge ×2 at 0.6667 0.3333 0.9484; neighbours 4 O at 1.74 Å
Sb ×1 at 0.0000 0.0000 0.5000; neighbours 6 O at 1.98 Å
O ×6 at 0.4699 0.3172 0.7992; neighbours 1 Ge at 1.75 Å, 1 Zn at 2.00 Å, 2 La at 2.45–2.91 Å
O ×6 at 0.0822 0.2229 0.7191; neighbours 1 Zn at 1.91 Å, 1 Sb at 1.98 Å, 1 La at 2.37 Å
O ×2 at 0.6667 0.3333 0.2819; neighbours 1 Ge at 1.74 Å, 3 La at 2.73 Å
Volume 311.0 Å³ per formula unit, formation energy -2.570 eV/atom

### LaOsGe3
Space group I4mm (No. 107), 10 atoms in the conventional cell
Cell: a = 4.413 Å, c = 10.150 Å
La ×2 at 0.5000 0.5000 0.5014; neighbours 12 Ge at 3.21–3.45 Å, 5 Os at 3.45–3.52 Å, 4 La at 4.41 Å
Ge ×2 at 0.0000 0.0000 0.5744; neighbours 1 Os at 2.36 Å, 4 Ge at 2.78 Å, 4 La at 3.21 Å
Ge ×4 at 0.5000 0.0000 0.7403; neighbours 2 Os at 2.43 Å, 2 Ge at 2.78 Å, 4 La at 3.28–3.45 Å
Os ×2 at 0.5000 0.5000 0.8416; neighbours 5 Ge at 2.36–2.43 Å, 5 La at 3.45–3.52 Å
Volume 98.8 Å³ per formula unit, formation energy -0.546 eV/atom
Same arrangement of atoms: NdRuSi3, NdCoGe3, ThRuSi3, CeOsSi3

### LaPt4Ge12
Space group Im-3 (No. 204), 34 atoms in the conventional cell
Cell: a = 8.596 Å
La ×2 at 0.5000 0.5000 0.5000; neighbours 12 Ge at 3.32 Å, 8 Pt at 3.72 Å
Ge ×24 at 0.1520 0.3550 0.0000; neighbours 2 Pt at 2.48 Å, 2 Ge at 2.49–2.61 Å, 1 La at 3.32 Å
Pt ×8 at 0.2500 0.2500 0.7500; neighbours 6 Ge at 2.48 Å, 2 La at 3.72 Å
Volume 317.6 Å³ per formula unit, formation energy -0.406 eV/atom
Same arrangement of atoms: PrOs4Sb12, CeOs4As12, SmFe4P12, BaOs4Sb12

### LaRh2Ge2
Space group I4/mmm (No. 139), 10 atoms in the conventional cell
Cell: a = 4.166 Å, c = 10.489 Å
La ×2 at 0.5000 0.5000 0.5000; neighbours 10 Ge at 3.23–3.92 Å, 8 Rh at 3.35 Å, 4 La at 4.17 Å
Ge ×4 at 0.0000 0.0000 0.6266; neighbours 4 Rh at 2.45 Å, 1 Ge at 2.66 Å, 5 La at 3.23–3.92 Å
Rh ×4 at 0.5000 0.0000 0.7500; neighbours 4 Ge at 2.45 Å, 4 Rh at 2.95 Å, 4 La at 3.35 Å
Volume 91.0 Å³ per formula unit, formation energy -0.968 eV/atom
Same arrangement of atoms: SmRh2Ge2, GdCu2Si2, PrNi2Sn2, PrCo2As2

### La3Rh2Ge2
Space group Pbcm (No. 57), 28 atoms in the conventional cell
Cell: a = 5.729 Å, b = 8.185 Å, c = 13.529 Å
La ×4 at 0.6430 0.7506 0.7500; neighbours 5 Ge at 3.07–3.38 Å, 4 Rh at 3.16–3.18 Å, 8 La at 3.70–4.41 Å
La ×8 at 0.1473 0.8933 0.5980; neighbours 4 Rh at 2.94–3.24 Å, 5 Ge at 3.15–3.42 Å, 9 La at 3.54–5.14 Å
Ge ×4 at 0.1499 0.6025 0.7500; neighbours 2 Rh at 2.58 Å, 7 La at 3.07–3.17 Å
Ge ×4 at 0.6447 0.7500 0.5000; neighbours 4 Rh at 2.62–2.65 Å, 8 La at 3.36–3.42 Å
Rh ×8 at 0.3800 0.5366 0.5908; neighbours 3 Ge at 2.58–2.65 Å, 1 Rh at 2.88 Å, 6 La at 2.94–3.24 Å
Volume 158.6 Å³ per formula unit, formation energy -0.892 eV/atom

### LaRhGe3
Space group I4mm (No. 107), 10 atoms in the conventional cell
Cell: a = 4.401 Å, c = 10.009 Å
La ×2 at 0.0000 0.0000 0.4198; neighbours 12 Ge at 3.21–3.42 Å, 5 Rh at 3.42–3.49 Å, 4 La at 4.40 Å
Ge ×4 at 0.5000 0.0000 0.1586; neighbours 2 Rh at 2.43 Å, 2 Ge at 2.71 Å, 4 La at 3.25–3.42 Å
Ge ×2 at 0.5000 0.5000 0.4998; neighbours 1 Rh at 2.39 Å, 4 Ge at 2.71 Å, 4 La at 3.21 Å
Rh ×2 at 0.5000 0.5000 0.2611; neighbours 5 Ge at 2.39–2.43 Å, 5 La at 3.42–3.49 Å
Volume 96.9 Å³ per formula unit, formation energy -0.805 eV/atom
Same arrangement of atoms: LaCoGe3, PrCoGe3, CeCoSi3, CeIrSi3